Crystal structure (calculated, machine-learned potential, ±3 kJ/mol per atom)

### AgAl4InSe8
Space group C2 (No. 5), 28 atoms in the conventional cell
Cell: a = 8.041 Å, b = 10.721 Å, c = 8.050 Å, β = 90.39 °
Al ×2 at 0.5000 0.4853 0.5000; neighbours 4 Se at 2.34–2.44 Å
Al ×2 at 0.5000 0.0146 0.0000; neighbours 4 Se at 2.34–2.46 Å
Al ×4 at 0.7413 0.2510 0.2428; neighbours 4 Se at 2.34–2.45 Å
In ×2 at 0.5000 0.0056 0.5000; neighbours 4 Se at 2.59 Å
Ag ×2 at 0.5000 0.4948 0.0000; neighbours 4 Se at 2.61 Å
Se ×4 at 0.2609 0.1394 0.0080; neighbours 2 Al at 2.34 Å, 1 Ag at 2.61 Å
Se ×4 at 0.7719 0.1352 0.5030; neighbours 2 Al at 2.44 Å, 1 In at 2.59 Å
Se ×4 at 0.5122 0.3568 0.7340; neighbours 2 Al at 2.34 Å, 1 Ag at 2.61 Å
Se ×4 at 0.5022 0.8674 0.2343; neighbours 2 Al at 2.44–2.46 Å, 1 In at 2.60 Å
Volume 347.0 Å³ per formula unit, formation energy -1230 kJ/mol